Crystal structure (computed, machine-learned potential, ±0.05 eV per atom)

### PdZn3
Space group I4/mmm (No. 139), 8 atoms in the conventional cell
Cell: a = 3.723 Å, c = 8.063 Å
Zn ×4 at 0.5000 0.0000 0.7500; neighbours 8 Zn at 2.63–2.74 Å, 4 Pd at 2.74 Å
Zn ×2 at 0.0000 0.0000 0.5000; neighbours 4 Pd at 2.63 Å, 8 Zn at 2.74 Å
Pd ×2 at 0.5000 0.5000 0.5000; neighbours 12 Zn at 2.63–2.74 Å
Volume 55.9 Å³ per formula unit, formation energy -1.64 eV per formula unit
Same arrangement of atoms: CrAl3, KSr3, CdSn3, K3Pm

---

Crystal structures (±0.05 eV/atom)

Pd3Zn5
Space group P4/mmm (No. 123), 8 atoms in the conventional cell
Cell: a = 3.021 Å, c = 12.251 Å
Zn ×2 at 0.5000 0.5000 0.8704; neighbours 4 Pd at 2.61 Å, 9 Zn at 2.66–3.02 Å
Zn ×2 at 0.5000 0.5000 0.3757; neighbours 8 Pd at 2.62 Å, 6 Zn at 3.02–3.04 Å
Zn ×1 at 0.0000 0.0000 0.0000; neighbours 12 Zn at 2.66–3.02 Å, 2 Pd at 3.09 Å
Pd ×2 at 0.0000 0.0000 0.2519; neighbours 9 Zn at 2.61–3.09 Å, 5 Pd at 3.02–3.04 Å
Pd ×1 at 0.0000 0.0000 0.5000; neighbours 8 Zn at 2.62 Å, 6 Pd at 3.02–3.04 Å
Volume 111.8 Å³ per formula unit, formation energy -0.494 eV/atom

Pd4Zn
Space group R-3m (No. 166), 15 atoms in the conventional cell
Cell: a = 2.766 Å, c = 32.413 Å
Zn ×3 at 0.6667 0.3333 0.3333; neighbours 6 Pd at 2.58 Å, 6 Zn at 2.77 Å
Pd ×6 at 0.0000 0.0000 0.3957; neighbours 3 Zn at 2.58 Å, 9 Pd at 2.76 Å
Pd ×6 at 0.3333 0.6667 0.4654; neighbours 12 Pd at 2.76 Å
Volume 71.6 Å³ per formula unit, formation energy -0.232 eV/atom
Same arrangement of atoms: OsPt4, Ni4Zn, Co4Ge, MoIr4